Relaxed crystal structures (calculated, ±0.03 eV/atom)

MgCo6O2F10
Space group Cm (No. 8), 38 atoms in the conventional cell
Cell: a = 25.981 Å, b = 3.254 Å, c = 5.015 Å, β = 92.18 °
Mg ×2 at 0.4614 0.5000 0.9961
Co ×2 at 0.1155 0.0000 0.1573
Co ×2 at 0.2540 0.0000 0.3284
Co ×2 at 0.4085 0.0000 0.4661
Co ×2 at 0.1850 0.5000 0.7429
Co ×2 at 0.5545 0.0000 0.7085
Co ×2 at 0.3160 0.5000 0.7774
O ×2 at 0.2508 0.5000 0.5476
O ×2 at 0.1193 0.5000 0.9386
F ×2 at 0.2053 0.0000 0.0004
F ×2 at 0.5366 0.5000 0.9462
F ×2 at 0.3979 0.5000 0.2321
F ×2 at 0.5646 0.5000 0.4615
F ×2 at 0.3985 0.5000 0.7403
F ×2 at 0.4708 0.0000 0.2166
F ×2 at 0.3056 0.0000 0.0235
F ×2 at 0.1647 0.0000 0.4848
F ×2 at 0.4735 0.0000 0.7230
F ×2 at 0.3324 0.0000 0.5390
Volume 211.8 Å³ per formula unit, formation energy −2.256 eV/atom

MgCo6O6F6
Space group P2/m (No. 10), 19 atoms in the conventional cell
Cell: a = 4.997 Å, b = 3.034 Å, c = 13.937 Å, β = 99.65 °
Mg ×1 at 0.5000 0.5000 0.5000
Co ×1 at 0.0000 0.0000 0.5000
Co ×2 at 0.4854 0.0000 0.8497
Co ×2 at 0.9643 0.5000 0.7108
Co ×1 at 0.0000 0.5000 0.0000
O ×2 at 0.1205 0.5000 0.4225
O ×2 at 0.8582 0.0000 0.2460
O ×2 at 0.8181 0.0000 0.9328
F ×2 at 0.6318 0.5000 0.7674
F ×2 at 0.6841 0.5000 0.0877
F ×2 at 0.3878 0.0000 0.5752
Volume 208.3 Å³ per formula unit, formation energy −1.796 eV/atom

MgCo6O8F4
Space group Cm (No. 8), 38 atoms in the conventional cell
Cell: a = 7.976 Å, b = 6.030 Å, c = 8.616 Å, β = 92.10 °
Mg ×2 at 0.2017 0.5000 0.3265
Co ×2 at 0.5018 0.5000 0.9979
Co ×2 at 0.5322 0.5000 0.3369
Co ×2 at 0.4975 0.5000 0.6639
Co ×2 at 0.9011 0.5000 0.1559
Co ×2 at 0.0446 0.5000 0.8409
Co ×2 at 0.9562 0.5000 0.5127
O ×2 at 0.3714 0.5000 0.4867
O ×4 at 0.0029 0.6917 0.3343
O ×4 at 0.9926 0.6954 0.9984
O ×4 at 0.0082 0.6944 0.6702
O ×2 at 0.6778 0.5000 0.1707
F ×2 at 0.3284 0.5000 0.1554
F ×2 at 0.3068 0.5000 0.8310
F ×2 at 0.6560 0.5000 0.8314
F ×2 at 0.7115 0.5000 0.5058
Volume 207.1 Å³ per formula unit, formation energy −1.482 eV/atom

MgCo6O8F4
Space group P1 (No. 1), 19 atoms in the conventional cell
Cell: a = 5.604 Å, b = 5.731 Å, c = 7.497 Å, α = 105.94 °, β = 99.04 °, γ = 115.00 °
Mg ×1 at 0.9903 0.0046 0.4933
Co ×1 at 0.3342 0.5288 0.8621
Co ×1 at 0.3710 0.9794 0.3256
Co ×1 at 0.6394 0.0197 0.6883
Co ×1 at 0.6995 0.4175 0.1137
Co ×1 at 0.9969 0.5212 0.5199
Co ×1 at 0.0000 0.0032 0.9974
O ×1 at 0.0403 0.6999 0.3380
O ×1 at 0.3515 0.7082 0.6839
O ×1 at 0.7742 0.1731 0.9573
O ×1 at 0.5788 0.8567 0.4245
O ×1 at 0.6598 0.2913 0.3325
O ×1 at 0.9673 0.3139 0.6810
O ×1 at 0.3101 0.3049 0.0058
O ×1 at 0.7051 0.6905 0.9950
F ×1 at 0.3925 0.1964 0.6346
F ×1 at 0.1193 0.1554 0.2975
F ×1 at 0.2329 0.8117 0.0331
F ×1 at 0.9120 0.8226 0.6906
Volume 199.3 Å³ per formula unit, formation energy −1.560 eV/atom

MgCo2P2O8F2
Space group P-1 (No. 2), 15 atoms in the conventional cell
Cell: a = 4.991 Å, b = 5.314 Å, c = 7.117 Å, α = 109.69 °, β = 108.30 °, γ = 92.23 °
Mg ×1 at 0.0000 0.0000 0.5000
Co ×1 at 0.5000 0.0000 0.0000
Co ×1 at 0.0000 0.5000 0.5000
P ×2 at 0.3835 0.5817 0.2426
O ×2 at 0.6686 0.7250 0.8552
O ×2 at 0.6624 0.2712 0.9080
O ×2 at 0.3080 0.3185 0.5877
O ×2 at 0.8253 0.3310 0.6316
F ×2 at 0.1488 0.8799 0.7386
Volume 166.5 Å³ per formula unit, formation energy −2.252 eV/atom

RbMgCoF6
Space group Imma (No. 74), 36 atoms in the conventional cell
Cell: a = 7.132 Å, b = 7.271 Å, c = 10.158 Å
Rb ×4 at 0.0000 0.7500 0.1060
Mg ×4 at 0.7500 0.7500 0.7500
Co ×4 at 0.0000 0.0000 0.5000
F ×4 at 0.5000 0.7500 0.0694
F ×4 at 0.0000 0.2500 0.1792
F ×16 at 0.3082 0.9470 0.8782
Volume 131.7 Å³ per formula unit, formation energy −2.925 eV/atom

CoNF3
Space group Pm-3m (No. 221), 5 atoms in the conventional cell
Cell: a = 3.847 Å
Co ×1 at 0.0000 0.0000 0.0000
N ×1 at 0.5000 0.5000 0.5000
F ×3 at 0.5000 0.0000 0.0000
Volume 56.9 Å³ per formula unit, formation energy −0.560 eV/atom

CoN4F12
Space group C2/m (No. 12), 68 atoms in the conventional cell
Cell: a = 17.892 Å, b = 10.332 Å, c = 10.333 Å, β = 125.25 °
Co ×4 at 0.1254 0.5000 0.8756
N ×4 at 0.7083 0.5000 0.6256
N ×4 at 0.2089 0.0000 0.2923
N ×8 at 0.5417 0.6668 0.2909
F ×8 at 0.0519 0.7518 0.4049
F ×8 at 0.5515 0.7499 0.1985
F ×8 at 0.1984 0.1033 0.2003
F ×8 at 0.6980 0.3973 0.6967
F ×4 at 0.3015 0.0000 0.4050
F ×8 at 0.4492 0.6461 0.1994
F ×4 at 0.8007 0.5000 0.6961
Volume 389.9 Å³ per formula unit, formation energy −0.107 eV/atom